## Relaxed crystal structure (computed, ±0.05 eV per atom)

Sc2Os5B4
Space group Pbam (No. 55), 22 atoms in the conventional cell
Cell: a = 8.524 Å, b = 10.026 Å, c = 3.012 Å
Sc ×4 at 0.8426 0.3188 0.0000
B ×4 at 0.6474 0.1014 0.0000
B ×4 at 0.5371 0.4100 0.0000
Os ×4 at 0.8394 0.0482 0.5000
Os ×4 at 0.5949 0.2620 0.5000
Os ×2 at 0.5000 0.0000 0.5000
Volume 128.7 Å³ per formula unit, formation energy -4.73 eV per formula unit